## Crystal structures of Cu6Y4O15 (computed, machine-learned potential, ±7 meV/atom)

A) P2_12_12_1, 382.5 Å³ per formula unit, energy above the lowest 284 meV/atom
   Y: 6 to 7 O at 2.17–2.49 Å
   Cu: 3 to 4 O at 1.73–1.92 Å
   O: 1 to 3 Cu at 1.73–1.92 Å, 0 to 2 Y at 2.17–2.49 Å
B) P2_1, 298.1 Å³ per formula unit, energy above the lowest 0 meV/atom
   Y: 6 to 8 O at 2.12–3.06 Å
   Cu: 4 O at 1.78–1.90 Å
   O: 1 to 2 Cu at 1.78–1.90 Å, 1 to 3 Y at 2.12–3.06 Å

---

## Crystal structures of Cu7Hg6 (±8 kJ/mol)

1) P1, 211.1 Å³ per formula unit, energy above the lowest 78.8 kJ/mol; a = 6.846 Å, b = 7.006 Å, c = 9.613 Å, α = 94.9 °, β = 109.0 °, γ = 101.1 °
   Cu: 3 to 12 Cu at 2.45–3.22 Å, 0 to 7 Hg at 2.64–3.25 Å
   Hg: 2 to 8 Cu at 2.64–3.25 Å, 5 to 8 Hg at 2.77–3.27 Å

2) R-3m, 204.3 Å³ per formula unit, energy above the lowest 0.0 kJ/mol; a = 13.284 Å, c = 8.023 Å
   Cu: 6 to 12 Cu at 2.49–2.72 Å, 0 to 6 Hg at 2.75–2.94 Å
   Hg: 6 Cu at 2.75–2.94 Å, 5 Hg at 2.78–3.16 Å

---

## Crystal structures of Cu7Mn11O24 (±30 kJ/mol)

1) P1, 429.6 Å³ per formula unit, energy above the lowest 0.0 kJ/mol; a = 5.951 Å, b = 8.146 Å, c = 10.058 Å, α = 66.1 °, β = 75.7 °, γ = 89.8 °
   Mn: 6 O at 1.86–2.17 Å
   Cu: 4 to 6 O at 1.94–2.25 Å
   O: 2 to 3 Mn at 1.86–2.17 Å, 1 to 2 Cu at 1.94–2.25 Å

2) P-1, 427.8 Å³ per formula unit, energy above the lowest 1.2 kJ/mol; a = 5.941 Å, b = 8.169 Å, c = 10.070 Å, α = 113.8 °, β = 105.4 °, γ = 90.3 °
   Mn: 6 O at 1.86–2.16 Å
   Cu: 4 to 6 O at 1.96–2.23 Å
   O: 2 to 3 Mn at 1.86–2.16 Å, 1 to 2 Cu at 1.96–2.23 Å

---

## Crystal structures of Cu8O (±7 meV/atom)

a) P2/m, 103.5 Å³ per formula unit, energy above the lowest 0 meV/atom; a = 4.254 Å, b = 5.349 Å, c = 4.549 Å, β = 90.4 °
   Cu (0.772, 0.000, 0.349): 1 O at 1.96 Å, 7 Cu at 2.37–2.68 Å
   Cu (0.754, 0.500, 0.335): 12 Cu at 2.50–2.68 Å
   Cu (0.238, 0.728, 0.182): 1 O at 2.01 Å, 8 Cu at 2.44–2.65 Å
   O (0.500, 0.000, 0.000): 6 Cu at 1.96–2.01 Å

b) Cmmm, 104.6 Å³ per formula unit, energy above the lowest 14 meV/atom; a = 6.172 Å, b = 6.202 Å, c = 5.464 Å
   Cu (0.792, 0.000, 0.000): 13 Cu at 2.49–3.14 Å
   Cu (0.812, 0.000, 0.500): 1 O at 1.92 Å, 7 Cu at 2.32–2.73 Å
   Cu (0.500, 0.221, 0.773): 1 O at 2.03 Å, 7 Cu at 2.48–2.58 Å
   O (0.500, 0.000, 0.500): 6 Cu at 1.92–2.03 Å